# Crystal structure (calculated, ±0.7 kcal/mol per atom)

### Ba8Al10B12O41
Space group P-1 (No. 2), 71 atoms in the conventional cell
Cell: a = 9.209 Å, b = 9.771 Å, c = 11.042 Å, α = 76.14 °, β = 73.46 °, γ = 78.05 °
Ba ×2 at 0.7757 0.9499 0.8548; neighbours 10 O at 2.72–3.36 Å
Ba ×2 at 0.8036 0.4257 0.8470; neighbours 10 O at 2.67–3.45 Å
Ba ×2 at 0.7902 0.5719 0.4461; neighbours 11 O at 2.67–3.50 Å
Ba ×2 at 0.2095 0.9437 0.5581; neighbours 11 O at 2.68–3.59 Å
Al ×2 at 0.5836 0.2886 0.7029; neighbours 4 O at 1.72–1.77 Å
Al ×2 at 0.4517 0.3390 0.9928; neighbours 4 O at 1.73–1.77 Å
Al ×2 at 0.1026 0.1341 0.8138; neighbours 5 O at 1.78–1.96 Å
Al ×2 at 0.1302 0.6370 0.7955; neighbours 4 O at 1.73–1.77 Å
Al ×2 at 0.5795 0.7920 0.7060; neighbours 4 O at 1.71–1.78 Å
B ×2 at 0.9036 0.2169 0.6444; neighbours 3 O at 1.34–1.40 Å
B ×2 at 0.4318 0.0740 0.6648; neighbours 3 O at 1.36–1.38 Å
B ×2 at 0.4392 0.5755 0.6626; neighbours 3 O at 1.37 Å
B ×2 at 0.1798 0.3489 0.9089; neighbours 3 O at 1.36–1.39 Å
B ×2 at 0.1182 0.8414 0.9398; neighbours 3 O at 1.37–1.39 Å
B ×2 at 0.9011 0.7167 0.6558; neighbours 3 O at 1.34–1.40 Å
O ×2 at 0.9216 0.0853 0.6203; neighbours 1 B at 1.34 Å, 3 Ba at 2.68–2.72 Å
O ×2 at 0.7750 0.3177 0.6273; neighbours 1 B at 1.40 Å, 1 Al at 1.77 Å, 3 Ba at 2.79–3.59 Å
O ×2 at 0.0044 0.2539 0.6990; neighbours 1 B at 1.39 Å, 1 Al at 1.82 Å, 2 Ba at 2.69–2.71 Å
O ×2 at 0.4640 0.9375 0.6398; neighbours 1 B at 1.38 Å, 1 Al at 1.73 Å, 2 Ba at 2.73–3.41 Å
O ×2 at 0.2863 0.1446 0.6788; neighbours 1 B at 1.36 Å, 1 Al at 1.91 Å, 2 Ba at 2.83–2.92 Å
O ×2 at 0.5553 0.1342 0.6648; neighbours 1 B at 1.38 Å, 1 Al at 1.75 Å, 2 Ba at 2.92–3.30 Å
O ×2 at 0.4609 0.4371 0.6469; neighbours 1 B at 1.37 Å, 1 Al at 1.75 Å, 2 Ba at 2.81–3.50 Å
O ×2 at 0.2956 0.6537 0.6689; neighbours 1 B at 1.38 Å, 1 Al at 1.76 Å, 2 Ba at 2.85–3.12 Å
O ×2 at 0.5606 0.6341 0.6652; neighbours 1 B at 1.37 Å, 1 Al at 1.76 Å, 2 Ba at 2.82–3.45 Å
O ×2 at 0.1752 0.2092 0.9132; neighbours 1 B at 1.36 Å, 1 Al at 1.79 Å, 1 Ba at 2.77 Å
O ×2 at 0.1038 0.4567 0.8317; neighbours 1 B at 1.39 Å, 1 Al at 1.76 Å, 2 Ba at 2.80–3.01 Å
O ×2 at 0.2585 0.3840 0.9819; neighbours 1 B at 1.36 Å, 1 Al at 1.77 Å, 2 Ba at 2.83–3.36 Å
O ×2 at 0.1382 0.7010 0.9261; neighbours 1 B at 1.39 Å, 1 Al at 1.73 Å, 1 Ba at 2.67 Å
O ×2 at 0.0974 0.8656 0.0610; neighbours 1 B at 1.37 Å, 1 Al at 1.96 Å, 2 Ba at 2.79–2.83 Å
O ×2 at 0.1180 0.9458 0.8316; neighbours 1 B at 1.37 Å, 1 Al at 1.78 Å, 2 Ba at 2.90–3.08 Å
O ×2 at 0.9828 0.7500 0.7312; neighbours 1 B at 1.40 Å, 1 Al at 1.77 Å, 2 Ba at 2.75–3.04 Å
O ×2 at 0.9374 0.5921 0.6162; neighbours 1 B at 1.34 Å, 3 Ba at 2.67–2.78 Å
O ×2 at 0.7737 0.8153 0.6336; neighbours 1 B at 1.40 Å, 1 Al at 1.78 Å, 3 Ba at 2.76–3.46 Å
O ×2 at 0.5746 0.2673 0.8644; neighbours 2 Al at 1.72 Å, 2 Ba at 2.80–3.28 Å
O ×2 at 0.4403 0.2134 0.1340; neighbours 2 Al at 1.71–1.73 Å, 1 Ba at 2.76 Å
O ×1 at 0.5000 0.5000 0.0000; neighbours 2 Al at 1.75 Å, 2 Ba at 2.87 Å
Volume 914.4 Å³ per formula unit, formation energy -5270 kcal/mol